# Crystal structures (calculated, from a machine-learned potential, ±5 kJ/mol per atom)

Cr20Al3Si9
Space group C222 (No. 21), 64 atoms in the conventional cell
Cell: a = 4.666 Å, b = 12.956 Å, c = 12.957 Å
Al ×2 at 0.5000 0.5000 0.0000
Al ×2 at 0.5000 0.0000 0.5000
Al ×2 at 0.5000 0.0000 0.0000
Cr ×8 at 0.2556 0.4236 0.3464
Cr ×8 at 0.7490 0.4221 0.8431
Cr ×8 at 0.7501 0.1570 0.0779
Cr ×8 at 0.2449 0.1534 0.5764
Cr ×8 at 0.0000 0.2499 0.2515
Si ×2 at 0.5000 0.5000 0.5000
Si ×4 at 0.2500 0.2500 0.0848
Si ×4 at 0.7500 0.2500 0.5829
Si ×8 at 0.7535 0.4162 0.2501
Volume 391.6 Å³ per formula unit, formation energy −562 kJ/mol

---

Sm6Cr8Al39
Space group P6_3/mcm (No. 193), 106 atoms in the conventional cell
Cell: a = 10.902 Å, c = 17.387 Å
Sm ×12 at 0.5326 0.0000 0.5972
Al ×12 at 0.1524 0.6045 0.7500
Al ×12 at 0.1540 0.0000 0.1163
Al ×12 at 0.2505 0.5011 0.5000
Al ×6 at 0.1516 0.0000 0.7500
Al ×12 at 0.2505 0.0000 0.5286
Al ×24 at 0.1637 0.3964 0.6622
Cr ×8 at 0.3333 0.6667 0.6322
Cr ×2 at 0.0000 0.0000 0.5000
Cr ×6 at 0.7413 0.0000 0.7500
Volume 894.8 Å³ per formula unit, formation energy −1524 kJ/mol
Same arrangement of atoms: U6Mo8Al39, Tb6Cr8Al39

---

Sm6Cr4Al43
Space group P6_3/mcm (No. 193), 106 atoms in the conventional cell
Cell: a = 10.892 Å, c = 17.690 Å
Sm ×12 at 0.4703 0.4703 0.9050
Al ×24 at 0.8411 0.2323 0.8344
Al ×12 at 0.8434 0.8434 0.3850
Al ×12 at 0.7495 0.7495 0.9700
Al ×12 at 0.8557 0.4530 0.7500
Al ×12 at 0.7530 0.2470 0.0000
Al ×8 at 0.6667 0.3333 0.8719
Al ×6 at 0.8549 0.8549 0.7500
Cr ×6 at 0.2652 0.2652 0.7500
Cr ×2 at 0.0000 0.0000 0.0000
Volume 908.8 Å³ per formula unit, formation energy −1508 kJ/mol
Same arrangement of atoms: Nd6Cr4Al43, Ho6V4Al43, Er6Cr4Al43, Dy6Cr4Al43

---

# Crystal structures (±0.07 eV per atom)

SmCr2Al20
Space group Fd-3m (No. 227), 184 atoms in the conventional cell
Cell: a = 14.383 Å
Sm ×8; neighbours 16 Al at 3.11–3.19 Å
Al ×48; neighbours 2 Cr at 2.55 Å, 10 Al at 2.69–2.81 Å
Al ×96; neighbours 8 Al at 2.69–2.89 Å, 1 Cr at 2.77 Å, 1 Sm at 3.19 Å
Al ×16; neighbours 2 Sm at 3.11 Å
Cr ×16; neighbours 12 Al at 2.55–2.77 Å
Volume 371.9 Å³ per formula unit, formation energy -3.75 eV per formula unit
Same arrangement of atoms: CaCr2Al20, CeTi2Al20, PrTi2Al20, GdCr2Al20

---

TbCr4Al8
Space group I4/mmm (No. 139), 26 atoms in the conventional cell
Cell: a = 8.927 Å, c = 5.072 Å
Tb ×2; neighbours 12 Al at 3.02–3.22 Å, 8 Cr at 3.40 Å
Al ×8; neighbours 4 Cr at 2.68 Å, 5 Al at 2.74–2.90 Å, 1 Tb at 3.02 Å
Al ×8; neighbours 4 Cr at 2.58 Å, 6 Al at 2.74–2.87 Å, 2 Tb at 3.22 Å
Cr ×8; neighbours 2 Cr at 2.54 Å, 8 Al at 2.58–2.68 Å, 2 Tb at 3.40 Å
Volume 202.1 Å³ per formula unit, formation energy -2.91 eV per formula unit
Same arrangement of atoms: PrCu4Al8, DyFe4Al8, NpFe4Al8, YCr4Al8

---

CrTcAl2
Space group Fm-3m (No. 225), 16 atoms in the conventional cell
Cell: a = 6.070 Å
Al ×8; neighbours 4 Cr at 2.63 Å, 4 Tc at 2.63 Å
Cr ×4; neighbours 8 Al at 2.63 Å, 6 Tc at 3.03 Å
Tc ×4; neighbours 8 Al at 2.63 Å, 6 Cr at 3.03 Å
Volume 55.9 Å³ per formula unit, formation energy -0.76 eV per formula unit
Same arrangement of atoms: LiYbPb2, LaPrIn2, YbGdZn2, OsBiSb2

---

ThCr4Al8
Space group I4/mmm (No. 139), 26 atoms in the conventional cell
Cell: a = 9.008 Å, c = 5.068 Å
Th ×2; neighbours 12 Al at 3.10–3.24 Å, 8 Cr at 3.43 Å, 2 Th at 5.07 Å
Al ×8; neighbours 4 Cr at 2.59 Å, 6 Al at 2.76–2.86 Å, 2 Th at 3.24 Å
Al ×8; neighbours 4 Cr at 2.72 Å, 5 Al at 2.76–2.86 Å, 1 Th at 3.10 Å
Cr ×8; neighbours 2 Cr at 2.53 Å, 8 Al at 2.59–2.72 Å, 2 Th at 3.43 Å
Volume 205.6 Å³ per formula unit, formation energy -2.87 eV per formula unit
Same arrangement of atoms: CeCr4Al8, LaFe4Al8, PrFe4Al8, CeFe4Al8

---

TiCrAl
Space group Amm2 (No. 38), 24 atoms in the conventional cell
Cell: a = 8.251 Å, b = 5.013 Å, c = 8.614 Å
Ti ×4; neighbours 5 Cr at 2.85–2.98 Å, 7 Al at 2.90–2.99 Å, 4 Ti at 3.06–3.21 Å
Ti ×4; neighbours 5 Al at 2.82–3.00 Å, 7 Cr at 2.87–2.99 Å, 4 Ti at 2.96–3.07 Å
Al ×4; neighbours 4 Cr at 2.51–2.53 Å, 2 Al at 2.61 Å, 6 Ti at 2.82–2.99 Å
Al ×4; neighbours 2 Cr at 2.44–2.55 Å, 4 Al at 2.46–2.61 Å, 6 Ti at 2.96–3.00 Å
Cr ×2; neighbours 6 Al at 2.44–2.55 Å, 6 Ti at 2.98 Å
Cr ×4; neighbours 4 Cr at 2.34–2.67 Å, 2 Al at 2.51 Å, 6 Ti at 2.85–2.93 Å
Cr ×2; neighbours 4 Cr at 2.37–2.62 Å, 2 Al at 2.53 Å, 6 Ti at 2.88–2.91 Å
Volume 44.5 Å³ per formula unit, formation energy -0.56 eV per formula unit

---

TmCr6Al6
Space group Immm (No. 71), 26 atoms in the conventional cell
Cell: a = 5.064 Å, b = 8.707 Å, c = 8.785 Å
Tm ×2; neighbours 8 Al at 2.89–3.02 Å, 12 Cr at 3.30–3.34 Å
Al ×4; neighbours 6 Cr at 2.64–2.67 Å, 3 Al at 2.69–2.87 Å, 1 Tm at 3.01 Å
Al ×4; neighbours 6 Cr at 2.61–2.65 Å, 1 Tm at 2.89 Å, 1 Al at 3.01 Å
Al ×4; neighbours 6 Cr at 2.59–2.69 Å, 2 Al at 2.87 Å, 2 Tm at 3.02 Å
Cr ×8; neighbours 4 Cr at 2.52 Å, 6 Al at 2.59–2.67 Å, 2 Tm at 3.34 Å
Cr ×4; neighbours 4 Cr at 2.52 Å, 6 Al at 2.64–2.69 Å, 2 Tm at 3.30 Å
Volume 193.7 Å³ per formula unit, formation energy -1.62 eV per formula unit

---

UCr4Al8
Space group I4/mmm (No. 139), 26 atoms in the conventional cell
Cell: a = 8.905 Å, c = 5.036 Å
U ×2; neighbours 12 Al at 3.04–3.18 Å, 8 Cr at 3.39 Å
Al ×8; neighbours 4 Cr at 2.68 Å, 5 Al at 2.75–2.88 Å, 1 U at 3.04 Å
Al ×8; neighbours 4 Cr at 2.57 Å, 6 Al at 2.75–2.88 Å, 2 U at 3.18 Å
Cr ×8; neighbours 2 Cr at 2.52 Å, 8 Al at 2.57–2.68 Å, 2 U at 3.39 Å
Volume 199.7 Å³ per formula unit, formation energy -2.20 eV per formula unit
Same arrangement of atoms: HoCr4Al8, EuFe4Al8, ScFe4Al8, LuCu4Al8

---

UCr2Al20
Space group Fd-3m (No. 227), 184 atoms in the conventional cell
Cell: a = 14.315 Å
U ×8; neighbours 16 Al at 3.10–3.16 Å
Al ×16; neighbours 2 U at 3.10 Å
Al ×48; neighbours 2 Cr at 2.54 Å, 10 Al at 2.68–2.81 Å
Al ×96; neighbours 8 Al at 2.67–2.89 Å, 1 Cr at 2.77 Å, 1 U at 3.16 Å
Cr ×16; neighbours 12 Al at 2.54–2.77 Å
Volume 366.6 Å³ per formula unit, formation energy -3.43 eV per formula unit
Same arrangement of atoms: SmV2Al20, LaCr2Al20, LaTi2Al20, EuV2Al20